Crystal structures (computed, from a machine-learned potential, ±0.05 eV/atom)

CsMg14Ni
Space group P-6m2 (No. 187), 16 atoms in the conventional cell
Cell: a = 6.432 Å, c = 10.675 Å
Cs ×1 at 0.0000 0.0000 0.5000; neighbours 18 Mg at 3.22–4.51 Å
Mg ×3 at 0.9850 0.4925 0.0000; neighbours 10 Mg at 2.98–3.36 Å, 2 Ni at 3.22 Å
Mg ×3 at 0.0082 0.5041 0.5000; neighbours 6 Mg at 3.14–3.29 Å, 2 Cs at 3.22 Å
Mg ×6 at 0.1629 0.8371 0.2137; neighbours 1 Ni at 2.91 Å, 8 Mg at 2.98–3.29 Å, 1 Cs at 3.55 Å
Mg ×2 at 0.6667 0.3333 0.2607; neighbours 12 Mg at 3.19–3.30 Å, 3 Cs at 4.51 Å
Ni ×1 at 0.0000 0.0000 0.0000; neighbours 12 Mg at 2.91–3.22 Å
Volume 382.4 Å³ per formula unit, formation energy 0.209 eV/atom

CsMgPO4
Space group Pnma (No. 62), 28 atoms in the conventional cell
Cell: a = 8.725 Å, b = 5.522 Å, c = 9.737 Å
Cs ×4 at 0.4999 0.2500 0.2950; neighbours 15 O at 3.13–4.00 Å
Mg ×4 at 0.8186 0.2500 0.5811; neighbours 4 O at 1.90–1.92 Å
P ×4 at 0.2101 0.2500 0.5811; neighbours 4 O at 1.52 Å
O ×4 at 0.0358 0.2500 0.5758; neighbours 1 P at 1.52 Å, 1 Mg at 1.90 Å, 3 Cs at 3.50–3.62 Å
O ×8 at 0.7267 0.9757 0.4918; neighbours 1 P at 1.54 Å, 1 Mg at 1.92 Å, 4 Cs at 3.13–4.00 Å
O ×4 at 0.2355 0.7500 0.2301; neighbours 1 P at 1.53 Å, 1 Mg at 1.90 Å, 4 Cs at 3.45–3.65 Å
Volume 117.3 Å³ per formula unit, formation energy -2.865 eV/atom

Cs2MgZrP3O12
Space group P2_12_12_1 (No. 19), 76 atoms in the conventional cell
Cell: a = 10.229 Å, b = 10.255 Å, c = 10.323 Å
Cs ×4 at 0.3174 0.3182 0.3142; neighbours 15 O at 3.00–3.71 Å
Cs ×4 at 0.5423 0.5494 0.5374; neighbours 15 O at 2.98–3.76 Å
Mg ×4 at 0.1199 0.1131 0.0896; neighbours 6 O at 1.99–2.38 Å
Zr ×4 at 0.8403 0.8395 0.8279; neighbours 6 O at 2.03–2.15 Å
P ×4 at 0.5260 0.7091 0.8853; neighbours 4 O at 1.51–1.55 Å
P ×4 at 0.8653 0.5176 0.7078; neighbours 4 O at 1.51–1.57 Å
P ×4 at 0.6991 0.8765 0.5213; neighbours 4 O at 1.50–1.57 Å
O ×4 at 0.6660 0.7542 0.8987; neighbours 1 P at 1.51 Å, 1 Zr at 2.12 Å, 2 Cs at 3.04–3.76 Å
O ×4 at 0.8888 0.6611 0.7508; neighbours 1 P at 1.56 Å, 1 Zr at 2.06 Å, 2 Cs at 3.08–3.73 Å
O ×4 at 0.7503 0.8981 0.6626; neighbours 1 P at 1.57 Å, 1 Zr at 2.03 Å, 2 Cs at 3.00–3.67 Å
O ×4 at 0.5063 0.5723 0.8305; neighbours 1 P at 1.53 Å, 1 Mg at 2.38 Å, 2 Cs at 3.06–3.50 Å
O ×4 at 0.8306 0.5094 0.5659; neighbours 1 P at 1.51 Å, 1 Mg at 1.99 Å, 2 Cs at 2.99–3.58 Å
O ×4 at 0.5570 0.8391 0.5223; neighbours 1 P at 1.50 Å, 1 Mg at 2.00 Å, 2 Cs at 2.98–3.71 Å
O ×4 at 0.7812 0.9917 0.9480; neighbours 1 P at 1.56 Å, 1 Zr at 2.08 Å, 3 Cs at 3.20–3.36 Å
O ×4 at 0.9524 0.7677 0.9890; neighbours 1 P at 1.52 Å, 1 Zr at 2.15 Å, 3 Cs at 3.09–3.47 Å
O ×4 at 0.0016 0.9440 0.7695; neighbours 1 P at 1.57 Å, 1 Zr at 2.06 Å, 3 Cs at 3.20–3.30 Å
O ×4 at 0.5438 0.2790 0.7285; neighbours 1 P at 1.55 Å, 1 Mg at 2.31 Å, 3 Cs at 3.00–3.49 Å
O ×4 at 0.7366 0.5451 0.2935; neighbours 1 P at 1.51 Å, 1 Mg at 2.02 Å, 3 Cs at 3.06–3.61 Å
O ×4 at 0.2849 0.7242 0.5435; neighbours 1 P at 1.51 Å, 1 Mg at 1.99 Å, 3 Cs at 3.02–3.50 Å
Volume 270.7 Å³ per formula unit, formation energy -2.775 eV/atom

Cs2MgRe2O8
Space group P1 (No. 1), 13 atoms in the conventional cell
Cell: a = 5.871 Å, b = 6.739 Å, c = 7.381 Å, α = 102.82 °, β = 109.54 °, γ = 106.53 °
Cs ×1 at 0.1819 0.8585 0.2542; neighbours 10 O at 2.98–3.79 Å
Cs ×1 at 0.7847 0.1236 0.7611; neighbours 10 O at 2.91–3.79 Å
Mg ×1 at 0.9733 0.6340 0.6577; neighbours 5 O at 2.01–2.12 Å
Re ×1 at 0.4310 0.5255 0.7586; neighbours 5 O at 1.73–2.23 Å
Re ×1 at 0.5591 0.4460 0.2446; neighbours 4 O at 1.73–1.81 Å
O ×1 at 0.7086 0.3318 0.4284; neighbours 1 Re at 1.80 Å, 1 Mg at 2.08 Å, 2 Cs at 3.06–3.36 Å
O ×1 at 0.7672 0.6918 0.8179; neighbours 1 Re at 1.81 Å, 1 Mg at 2.01 Å, 3 Cs at 3.01–3.79 Å
O ×1 at 0.2471 0.6058 0.9011; neighbours 1 Re at 1.85 Å, 1 Mg at 2.06 Å, 2 Cs at 2.98–3.26 Å
O ×1 at 0.2754 0.6475 0.5798; neighbours 1 Re at 1.83 Å, 1 Mg at 2.02 Å, 2 Cs at 3.03–3.31 Å
O ×1 at 0.2808 0.2442 0.6248; neighbours 1 Re at 1.73 Å, 3 Cs at 3.08–3.34 Å
O ×1 at 0.2265 0.2982 0.1622; neighbours 1 Re at 1.73 Å, 3 Cs at 2.91–3.79 Å
O ×1 at 0.6339 0.4400 0.0269; neighbours 2 Re at 1.80–2.23 Å, 2 Cs at 3.09–3.20 Å
O ×1 at 0.7532 0.7261 0.4233; neighbours 1 Re at 1.81 Å, 1 Mg at 2.12 Å, 3 Cs at 3.14–3.61 Å
Volume 247.1 Å³ per formula unit, formation energy -1.863 eV/atom

Cs2MgRe2O8
Space group C2/m (No. 12), 26 atoms in the conventional cell
Cell: a = 12.822 Å, b = 5.907 Å, c = 7.079 Å, β = 105.46 °
Cs ×4 at 0.8502 0.0000 0.4678; neighbours 8 O at 2.93–3.26 Å
Mg ×2 at 0.5000 0.5000 0.0000; neighbours 4 O at 1.98 Å
Re ×4 at 0.6039 0.0000 0.8551; neighbours 4 O at 1.74–1.81 Å
O ×4 at 0.8213 0.5000 0.9003; neighbours 1 Re at 1.74 Å, 1 Cs at 2.93 Å
O ×8 at 0.5357 0.7291 0.8234; neighbours 1 Re at 1.81 Å, 1 Mg at 1.98 Å, 2 Cs at 3.13–3.26 Å
O ×4 at 0.6661 0.0000 0.6604; neighbours 1 Re at 1.77 Å, 3 Cs at 3.03–3.08 Å
Volume 258.4 Å³ per formula unit, formation energy -1.837 eV/atom

CsMg6SbO8
Space group P1 (No. 1), 16 atoms in the conventional cell
Cell: a = 4.132 Å, b = 4.132 Å, c = 12.024 Å, α = 90.60 °, β = 90.97 °, γ = 90.00 °
Cs ×1 at 0.9791 0.9870 0.9392; neighbours 5 O at 3.03–3.32 Å, 4 Sb at 3.49 Å
Mg ×1 at 0.0048 0.0030 0.4747; neighbours 6 O at 1.94–2.28 Å
Mg ×1 at 0.5051 0.5032 0.4784; neighbours 6 O at 2.07–2.38 Å
Mg ×1 at 0.5130 0.0086 0.6504; neighbours 5 O at 2.04–2.07 Å
Mg ×1 at 0.4958 0.9975 0.2912; neighbours 6 O at 2.01–2.28 Å
Mg ×1 at 0.0137 0.5081 0.6505; neighbours 5 O at 2.04–2.07 Å
Mg ×1 at 0.9959 0.4974 0.2912; neighbours 6 O at 2.01–2.28 Å
Sb ×1 at 0.4866 0.4916 0.0979; neighbours 5 O at 2.09–2.19 Å, 4 Cs at 3.49 Å
O ×1 at 0.0139 0.0087 0.6640; neighbours 5 Mg at 2.07–2.28 Å, 1 Cs at 3.32 Å
O ×1 at 0.9969 0.9981 0.3131; neighbours 5 Mg at 1.94–2.08 Å
O ×1 at 0.5142 0.5088 0.6597; neighbours 5 Mg at 2.07–2.18 Å
O ×1 at 0.4954 0.4971 0.2801; neighbours 5 Mg at 2.07–2.38 Å, 1 Sb at 2.19 Å
O ×1 at 0.4875 0.9923 0.1241; neighbours 1 Mg at 2.01 Å, 2 Sb at 2.09 Å, 2 Cs at 3.03 Å
O ×1 at 0.5051 0.0032 0.4806; neighbours 6 Mg at 2.04–2.28 Å
O ×1 at 0.9877 0.4922 0.1242; neighbours 1 Mg at 2.01 Å, 2 Sb at 2.09 Å, 2 Cs at 3.03 Å
O ×1 at 0.0053 0.5032 0.4806; neighbours 6 Mg at 2.04–2.28 Å
Volume 205.3 Å³ per formula unit, formation energy -2.593 eV/atom